Relaxed crystal structure (computed, ±0.03 eV/atom)

### Cs2PrO3
Space group Cmc2_1 (No. 36), 24 atoms in the conventional cell
Cell: a = 11.461 Å, b = 7.588 Å, c = 6.403 Å
Cs ×8 at 0.6654 0.1427 0.2367; neighbours 6 O at 2.96–3.29 Å
Pr ×4 at 0.5000 0.4098 0.7641; neighbours 5 O at 2.01–2.23 Å
O ×4 at 0.5000 0.8510 0.3171; neighbours 1 Pr at 2.01 Å, 4 Cs at 2.96–3.29 Å
O ×8 at 0.1214 0.0139 0.0066; neighbours 2 Pr at 2.23 Å, 4 Cs at 3.02–3.22 Å
Volume 139.2 Å³ per formula unit, formation energy -2.360 eV/atom